## Eu2O3 with oxides of the 5d metals (calculated, ±0.18 eV)

element: Hf, Ir, Pt
reaction: 2 HfO2 + Eu2O3 → Eu2Hf2O7, 2 IrO2 + Eu2O3 → Eu2Ir2O7, 2 PtO2 + Eu2O3 → Eu2Pt2O7
reaction energy per formula unit formed (eV): -0.40, -0.46, -1.65
change in volume (%): -1.3, -5.8, -5.5

* * *

## EuO with oxides of the 4d metals (±8 kJ/mol)

| element | reaction | energy per formula unit of product (kJ/mol) |
| --- | --- | --- |
| Zr | ZrO2 + EuO ⟶ EuZrO3 | -70 |
| Mo | MoO2 + EuO ⟶ EuMoO3 | -76 |
| Tc | TcO2 + EuO ⟶ EuTcO3 | -69 |
| Ru | RuO2 + EuO ⟶ EuRuO3 | -37 |

* * *

## EuS with sulfides of group 14 (±15 kJ/mol)

| element | reaction | energy per formula unit of product (kJ/mol) | change in volume (%) |
| --- | --- | --- | --- |
| Si | SiS2 + 2 EuS -> Eu2SiS4 | -56 | -4.9 |
| Ge | GeS2 + 2 EuS -> Eu2GeS4 | -33 | -2.8 |
| Sn | SnS2 + 2 EuS -> Eu2SnS4 | -16 | 6.3 |